## Relaxed crystal structures (computed, ±0.05 eV/atom)

CaB3O10
Space group P1 (No. 1), 28 atoms in the conventional cell
Cell: a = 5.697 Å, b = 6.030 Å, c = 9.491 Å, α = 104.68 °, β = 102.13 °, γ = 91.63 °
Ca ×1 at 0.1738 0.2002 0.3985; neighbours 9 O at 2.37–2.75 Å
Ca ×1 at 0.8411 0.7981 0.6116; neighbours 10 O at 2.37–2.73 Å
B ×1 at 0.2852 0.1652 0.7207; neighbours 4 O at 1.43–1.52 Å
B ×1 at 0.7275 0.8298 0.2842; neighbours 4 O at 1.43–1.52 Å
B ×1 at 0.1416 0.6926 0.3672; neighbours 4 O at 1.42–1.52 Å
B ×1 at 0.8711 0.3032 0.6366; neighbours 4 O at 1.42–1.53 Å
B ×1 at 0.1464 0.4988 0.8653; neighbours 3 O at 1.36–1.40 Å
B ×1 at 0.8634 0.4932 0.1405; neighbours 3 O at 1.35–1.39 Å
O ×1 at 0.3178 0.9238 0.7385; neighbours 1 O at 1.44 Å, 1 B at 1.52 Å, 1 Ca at 2.73 Å
O ×1 at 0.6962 0.0712 0.2649; neighbours 1 O at 1.44 Å, 1 B at 1.52 Å, 1 Ca at 2.75 Å
O ×1 at 0.3246 0.8336 0.3353; neighbours 1 O at 1.44 Å, 1 B at 1.45 Å, 1 Ca at 2.37 Å
O ×1 at 0.6865 0.1626 0.6667; neighbours 1 O at 1.43 Å, 1 B at 1.45 Å, 1 Ca at 2.37 Å
O ×1 at 0.1908 0.6739 0.9949; neighbours 1 B at 1.37 Å
O ×1 at 0.7998 0.3138 0.0101; neighbours 1 B at 1.39 Å, 1 O at 1.55 Å
O ×1 at 0.2834 0.3183 0.8621; neighbours 2 B at 1.36–1.43 Å
O ×1 at 0.7267 0.6734 0.1430; neighbours 2 B at 1.35–1.43 Å
O ×1 at 0.2249 0.6236 0.5123; neighbours 1 O at 1.45 Å, 1 B at 1.52 Å, 2 Ca at 2.49–2.70 Å
O ×1 at 0.7901 0.3724 0.4908; neighbours 1 O at 1.45 Å, 1 B at 1.53 Å, 2 Ca at 2.51–2.66 Å
O ×1 at 0.9612 0.5184 0.7478; neighbours 2 B at 1.40–1.45 Å, 1 Ca at 2.40 Å
O ×1 at 0.0519 0.4757 0.2558; neighbours 2 B at 1.39–1.46 Å, 1 Ca at 2.43 Å
O ×1 at 0.4504 0.2403 0.6367; neighbours 1 O at 1.43 Å, 1 B at 1.48 Å, 1 Ca at 2.42 Å
O ×1 at 0.5620 0.7588 0.3688; neighbours 1 O at 1.44 Å, 1 B at 1.48 Å, 1 Ca at 2.46 Å
O ×1 at 0.0559 0.1530 0.6181; neighbours 2 B at 1.42–1.44 Å, 2 Ca at 2.40–2.42 Å
O ×1 at 0.9564 0.8415 0.3862; neighbours 2 B at 1.42–1.44 Å, 2 Ca at 2.43 Å
O ×1 at 0.9579 0.1134 0.0275; neighbours 2 O at 1.23–1.55 Å
O ×1 at 0.8995 0.9532 0.9136; neighbours 1 O at 1.23 Å, 1 Ca at 2.72 Å
O ×1 at 0.4105 0.7859 0.6188; neighbours 2 O at 1.44 Å, 1 Ca at 2.47 Å
O ×1 at 0.6033 0.2120 0.3837; neighbours 2 O at 1.44 Å, 1 Ca at 2.48 Å
Volume 153.6 Å³ per formula unit, formation energy -1.712 eV/atom

MgFe3OF7
Space group Cm (No. 8), 24 atoms in the conventional cell
Cell: a = 6.733 Å, b = 7.397 Å, c = 5.194 Å, β = 95.21 °
Mg ×2 at 0.1133 0.0000 0.8085; neighbours 5 F at 1.92–2.01 Å, 1 O at 2.09 Å
Fe ×4 at 0.3639 0.7729 0.4219; neighbours 1 O at 1.99 Å, 6 F at 2.06–2.34 Å
Fe ×2 at 0.5768 0.0000 0.9151; neighbours 1 O at 1.90 Å, 6 F at 1.94–2.17 Å
O ×2 at 0.3786 0.0000 0.6293; neighbours 3 Fe at 1.90–1.99 Å, 1 Mg at 2.09 Å
F ×2 at 0.8664 0.0000 0.9684; neighbours 1 Mg at 1.92 Å, 1 Fe at 1.94 Å
F ×4 at 0.6088 0.8132 0.2092; neighbours 3 Fe at 2.06–2.09 Å
F ×2 at 0.9269 0.0000 0.4843; neighbours 1 Mg at 2.01 Å, 2 Fe at 2.08 Å
F ×4 at 0.6334 0.7603 0.7219; neighbours 1 Mg at 1.98 Å, 3 Fe at 2.09–2.31 Å
F ×2 at 0.3050 0.0000 0.1097; neighbours 1 Mg at 1.94 Å, 3 Fe at 2.17–2.34 Å
Volume 128.8 Å³ per formula unit, formation energy -2.619 eV/atom

ErPtSi
Space group Pnma (No. 62), 12 atoms in the conventional cell
Cell: a = 6.875 Å, b = 4.243 Å, c = 7.354 Å
Er ×4 at 0.9971 0.7500 0.7019; neighbours 6 Pt at 2.93–3.15 Å, 6 Si at 2.93–3.12 Å, 6 Er at 3.51–4.24 Å
Si ×4 at 0.8124 0.7500 0.0882; neighbours 4 Pt at 2.47–2.67 Å, 6 Er at 2.93–3.12 Å
Pt ×4 at 0.2014 0.7500 0.0846; neighbours 4 Si at 2.47–2.67 Å, 6 Er at 2.93–3.15 Å
Volume 53.6 Å³ per formula unit, formation energy -1.236 eV/atom